# Relaxed crystal structures (computed, machine-learned potential, ±0.05 eV/atom)

### Li8HfO6
Space group P6_3cm (No. 185), 30 atoms in the conventional cell
Cell: a = 5.640 Å, c = 10.697 Å
Li ×6 at 0.6804 0.6804 0.2685
Li ×6 at 0.5837 0.5837 0.6268
Li ×4 at 0.6667 0.3333 0.9049
Hf ×2 at 0.0000 0.0000 0.4965
O ×6 at 0.6680 0.6680 0.4490
O ×4 at 0.6667 0.3333 0.7129
O ×2 at 0.0000 0.0000 0.6806
Volume 147.4 Å³ per formula unit, formation energy -2.396 eV/atom

### LiHf2Os
Space group Fm-3m (No. 225), 16 atoms in the conventional cell
Cell: a = 6.500 Å
Li ×4 at 0.5000 0.5000 0.5000
Hf ×8 at 0.2500 0.7500 0.7500
Os ×4 at 0.0000 0.0000 0.0000
Volume 68.7 Å³ per formula unit, formation energy -0.358 eV/atom

### LiHf2Re
Space group Fm-3m (No. 225), 16 atoms in the conventional cell
Cell: a = 6.530 Å
Li ×4 at 0.0000 0.0000 0.0000
Hf ×8 at 0.7500 0.7500 0.7500
Re ×4 at 0.5000 0.5000 0.5000
Volume 69.6 Å³ per formula unit, formation energy -0.132 eV/atom

### LiHfSe2
Space group P-3m1 (No. 164), 4 atoms in the conventional cell
Cell: a = 3.680 Å, c = 6.574 Å
Li ×1 at 0.0000 0.0000 0.5000
Hf ×1 at 0.0000 0.0000 0.0000
Se ×2 at 0.3333 0.6667 0.2509
Volume 77.1 Å³ per formula unit, formation energy -1.499 eV/atom

### LuHfRh2
Space group Fm-3m (No. 225), 16 atoms in the conventional cell
Cell: a = 6.554 Å
Lu ×4 at 0.0000 0.5000 0.5000
Hf ×4 at 0.5000 0.0000 0.0000
Rh ×8 at 0.2500 0.2500 0.2500
Volume 70.4 Å³ per formula unit, formation energy -0.919 eV/atom

### LuHfRu2
Space group Fm-3m (No. 225), 16 atoms in the conventional cell
Cell: a = 6.501 Å
Lu ×4 at 0.5000 0.5000 0.5000
Hf ×4 at 0.0000 0.0000 0.0000
Ru ×8 at 0.7500 0.2500 0.2500
Volume 68.7 Å³ per formula unit, formation energy -0.647 eV/atom

### MgHf
Space group Pm-3m (No. 221), 2 atoms in the conventional cell
Cell: a = 3.467 Å
Hf ×1 at 0.5000 0.5000 0.5000
Mg ×1 at 0.0000 0.0000 0.0000
Volume 41.7 Å³ per formula unit, formation energy 0.188 eV/atom

### Mg3Hf
Space group Pmm2 (No. 25), 4 atoms in the conventional cell
Cell: a = 3.072 Å, b = 5.071 Å, c = 5.677 Å
Hf ×1 at 0.5000 0.5000 0.1605
Mg ×1 at 0.0000 0.5000 0.6573
Mg ×1 at 0.0000 0.0000 0.3328
Mg ×1 at 0.5000 0.0000 0.8494
Volume 88.4 Å³ per formula unit, formation energy 0.174 eV/atom